Relaxed crystal structures (computed, ±0.05 eV/atom)

### KCdN3
Space group Pm-3m (No. 221), 5 atoms in the conventional cell
Cell: a = 4.540 Å
K ×1 at 0.0000 0.0000 0.0000; neighbours 12 N at 3.21 Å
Cd ×1 at 0.5000 0.5000 0.5000; neighbours 6 N at 2.27 Å
N ×3 at 0.0000 0.5000 0.5000; neighbours 2 Cd at 2.27 Å, 4 K at 3.21 Å
Volume 93.6 Å³ per formula unit, formation energy 1.949 eV/atom

### Tl2AuPS4
Space group P2_1/m (No. 11), 16 atoms in the conventional cell
Cell: a = 6.413 Å, b = 6.643 Å, c = 9.164 Å, β = 94.06 °
Tl ×2 at 0.2120 0.2500 0.4578; neighbours 9 S at 3.10–3.40 Å
Tl ×2 at 0.4265 0.7500 0.1514; neighbours 6 S at 2.99–3.45 Å
P ×2 at 0.2844 0.7500 0.7298; neighbours 4 S at 2.01–2.07 Å
Au ×2 at 0.0000 0.5000 0.0000; neighbours 2 S at 2.30 Å
S ×2 at 0.6964 0.2500 0.4884; neighbours 1 P at 2.01 Å, 5 Tl at 3.10–3.45 Å
S ×2 at 0.4349 0.2500 0.1533; neighbours 1 P at 2.03 Å, 4 Tl at 2.99–3.32 Å
S ×4 at 0.8827 0.9911 0.2310; neighbours 1 P at 2.07 Å, 1 Au at 2.30 Å, 3 Tl at 3.33–3.37 Å
Volume 194.7 Å³ per formula unit, formation energy -0.355 eV/atom

### TlGaSe2
Space group Cc (No. 9), 64 atoms in the conventional cell
Cell: a = 10.746 Å, b = 10.725 Å, c = 15.434 Å, β = 100.30 °
Tl ×4 at 0.2294 0.0532 0.2426; neighbours 7 Se at 3.28–3.50 Å
Tl ×4 at 0.4753 0.2078 0.7320; neighbours 7 Se at 3.23–3.47 Å
Tl ×4 at 0.7958 0.9309 0.0044; neighbours 7 Se at 3.28–3.48 Å
Tl ×4 at 0.5490 0.8308 0.5152; neighbours 7 Se at 3.24–3.48 Å
Ga ×4 at 0.6285 0.8099 0.7812; neighbours 4 Se at 2.39–2.41 Å
Ga ×4 at 0.8834 0.9360 0.2883; neighbours 4 Se at 2.40–2.42 Å
Ga ×4 at 0.4270 0.1848 0.4590; neighbours 4 Se at 2.40–2.42 Å
Ga ×4 at 0.1755 0.9336 0.4676; neighbours 4 Se at 2.39–2.41 Å
Se ×4 at 0.5879 0.7082 0.0601; neighbours 2 Ga at 2.39 Å, 3 Tl at 3.23–3.48 Å
Se ×4 at 0.4918 0.3288 0.1865; neighbours 2 Ga at 2.40 Å, 3 Tl at 3.30–3.50 Å
Se ×4 at 0.7474 0.0746 0.1903; neighbours 2 Ga at 2.40 Å, 3 Tl at 3.29–3.38 Å
Se ×4 at 0.5264 0.5722 0.3841; neighbours 2 Ga at 2.39–2.42 Å, 4 Tl at 3.30–3.42 Å
Se ×4 at 0.5208 0.0496 0.3628; neighbours 2 Ga at 2.39–2.42 Å, 4 Tl at 3.30–3.40 Å
Se ×4 at 0.7653 0.8100 0.3732; neighbours 2 Ga at 2.40 Å, 4 Tl at 3.39–3.48 Å
Se ×4 at 0.3416 0.9515 0.0589; neighbours 2 Ga at 2.41–2.42 Å, 3 Tl at 3.28–3.45 Å
Se ×4 at 0.2871 0.1878 0.8745; neighbours 2 Ga at 2.41 Å, 4 Tl at 3.24–3.28 Å
Volume 109.4 Å³ per formula unit, formation energy -0.654 eV/atom

### Ba5P4
Space group Cmce (No. 64), 36 atoms in the conventional cell
Cell: a = 16.466 Å, b = 8.303 Å, c = 8.380 Å
Ba ×16 at 0.3529 0.6683 0.6634; neighbours 6 P at 3.18–3.69 Å, 12 Ba at 3.69–5.36 Å
Ba ×4 at 0.5000 0.0000 0.5000; neighbours 6 P at 3.25–3.47 Å, 8 Ba at 3.92–3.97 Å
P ×8 at 0.3026 0.0000 0.5000; neighbours 7 Ba at 3.18–3.25 Å
P ×8 at 0.0000 0.4012 0.9024; neighbours 1 P at 2.32 Å, 8 Ba at 3.31–3.69 Å
Volume 286.4 Å³ per formula unit, formation energy -1.232 eV/atom

### LiVPO4
Space group Pnma (No. 62), 28 atoms in the conventional cell
Cell: a = 10.290 Å, b = 5.968 Å, c = 4.676 Å
Li ×4 at 0.5000 0.5000 0.5000; neighbours 6 O at 2.08–2.17 Å
V ×4 at 0.7736 0.2500 0.5198; neighbours 6 O at 2.12–2.17 Å
P ×4 at 0.5900 0.2500 0.0890; neighbours 4 O at 1.52–1.56 Å
O ×8 at 0.1601 0.0456 0.2729; neighbours 1 P at 1.56 Å, 1 Li at 2.10 Å, 2 V at 2.13–2.17 Å
O ×4 at 0.4046 0.7500 0.2354; neighbours 1 P at 1.52 Å, 1 V at 2.16 Å, 2 Li at 2.17 Å
O ×4 at 0.9514 0.2500 0.2907; neighbours 1 P at 1.53 Å, 2 Li at 2.08 Å, 1 V at 2.12 Å
Volume 71.8 Å³ per formula unit, formation energy -2.560 eV/atom

### Li2AgF3
Space group Cm (No. 8), 24 atoms in the conventional cell
Cell: a = 5.323 Å, b = 9.018 Å, c = 5.483 Å, β = 104.34 °
Li ×2 at 0.4342 0.5000 0.9102; neighbours 4 F at 1.86–1.93 Å
Li ×4 at 0.9981 0.8413 0.4862; neighbours 6 F at 1.94–2.34 Å
Li ×2 at 0.9639 0.5000 0.5263; neighbours 5 F at 1.92–2.08 Å
Ag ×4 at 0.9926 0.6715 0.0143; neighbours 6 F at 2.27–2.54 Å
F ×4 at 0.2425 0.6490 0.7145; neighbours 4 Li at 1.86–2.34 Å, 2 Ag at 2.37–2.45 Å
F ×2 at 0.3410 0.5000 0.2278; neighbours 3 Li at 1.93–2.04 Å, 2 Ag at 2.47 Å
F ×4 at 0.7985 0.6686 0.3392; neighbours 3 Li at 1.92–1.96 Å, 2 Ag at 2.27–2.54 Å
F ×2 at 0.6953 0.5000 0.7278; neighbours 4 Li at 1.90–2.05 Å, 2 Ag at 2.48 Å
Volume 63.8 Å³ per formula unit, formation energy -2.407 eV/atom